Relaxed crystal structures (computed, machine-learned potential, ±0.05 eV/atom)

### Ni4Hf8N
Space group Imma (No. 74), 52 atoms in the conventional cell
Cell: a = 8.510 Å, b = 8.528 Å, c = 12.052 Å
Hf ×4 at 0.0000 0.2500 0.1900
Hf ×4 at 0.5000 0.7500 0.0617
Hf ×16 at 0.1878 0.0650 0.3737
Hf ×4 at 0.2500 0.2500 0.7500
Hf ×4 at 0.0000 0.0000 0.0000
Ni ×8 at 0.8100 0.2500 0.9674
Ni ×8 at 0.5000 0.9343 0.2806
N ×4 at 0.2500 0.2500 0.2500
Volume 218.7 Å³ per formula unit, formation energy -0.618 eV/atom

---

### Hf2N2O
Space group P1 (No. 1), 40 atoms in the conventional cell
Cell: a = 8.450 Å, b = 8.578 Å, c = 8.774 Å, α = 63.09 °, β = 79.41 °, γ = 64.92 °
Hf ×1 at 0.1884 0.3692 0.1593
Hf ×1 at 0.4751 0.9149 0.9692
Hf ×1 at 0.5270 0.5913 0.5442
Hf ×1 at 0.0297 0.7943 0.9910
Hf ×1 at 0.2201 0.8666 0.7056
Hf ×1 at 0.7855 0.7956 0.2536
Hf ×1 at 0.9981 0.3933 0.5955
Hf ×1 at 0.4813 0.5224 0.9989
Hf ×1 at 0.9489 0.9147 0.4577
Hf ×1 at 0.2883 0.9589 0.2973
Hf ×1 at 0.7525 0.1237 0.7046
Hf ×1 at 0.7853 0.3879 0.2483
Hf ×1 at 0.2603 0.3958 0.7910
Hf ×1 at 0.9758 0.1793 0.9996
Hf ×1 at 0.4461 0.1802 0.4851
Hf ×1 at 0.7742 0.7016 0.7637
N ×1 at 0.5396 0.8586 0.3639
N ×1 at 0.7246 0.1616 0.4447
N ×1 at 0.9567 0.5555 0.2145
N ×1 at 0.2978 0.8159 0.9568
N ×1 at 0.9898 0.4349 0.8118
N ×1 at 0.2518 0.3519 0.5773
N ×1 at 0.7390 0.3105 0.0658
N ×1 at 0.5332 0.7507 0.2618
N ×1 at 0.2466 0.7459 0.5183
N ×1 at 0.9916 0.1114 0.7834
N ×1 at 0.3958 0.3738 0.2317
N ×1 at 0.9491 0.8486 0.7225
N ×1 at 0.8534 0.7133 0.5118
N ×1 at 0.2296 0.5656 0.9167
N ×1 at 0.5752 0.9798 0.7284
N ×1 at 0.2862 0.1537 0.0279
O ×1 at 0.7409 0.9532 0.9905
O ×1 at 0.6567 0.6405 0.0193
O ×1 at 0.2618 0.0904 0.4617
O ×1 at 0.5328 0.6695 0.7271
O ×1 at 0.0265 0.1757 0.2534
O ×1 at 0.9904 0.9021 0.1965
O ×1 at 0.7698 0.4058 0.5073
O ×1 at 0.5246 0.3412 0.7427
Volume 64.2 Å³ per formula unit, formation energy -2.016 eV/atom

---

### Hf2N2O
Space group P1 (No. 1), 20 atoms in the conventional cell
Cell: a = 5.410 Å, b = 5.458 Å, c = 10.138 Å, α = 75.56 °, β = 74.98 °, γ = 60.67 °
Hf ×1 at 0.6943 0.6864 0.9626
Hf ×1 at 0.8278 0.8177 0.5360
Hf ×1 at 0.4134 0.4411 0.7138
Hf ×1 at 0.9204 0.9510 0.2135
Hf ×1 at 0.0876 0.0674 0.7866
Hf ×1 at 0.5650 0.5787 0.2852
Hf ×1 at 0.1965 0.1691 0.4649
Hf ×1 at 0.3215 0.3098 0.0360
N ×1 at 0.0875 0.6755 0.8749
N ×1 at 0.4169 0.8297 0.6217
N ×1 at 0.3874 0.0744 0.8738
N ×1 at 0.1114 0.4257 0.6282
N ×1 at 0.1682 0.8688 0.3764
N ×1 at 0.6220 0.9188 0.1254
N ×1 at 0.5760 0.1734 0.3701
N ×1 at 0.9213 0.3267 0.1206
O ×1 at 0.6812 0.3747 0.8755
O ×1 at 0.8132 0.1277 0.6264
O ×1 at 0.8698 0.5635 0.3803
O ×1 at 0.3188 0.6199 0.1282
Volume 62.3 Å³ per formula unit, formation energy -2.330 eV/atom